Crystal structures (calculated, ±0.05 eV per atom)

Ce2Al3Ge4
Space group Cmce (No. 64), 36 atoms in the conventional cell
Cell: a = 6.016 Å, b = 14.997 Å, c = 7.880 Å
Ce ×8 at 0.5000 0.6136 0.4172
Al ×4 at 0.5000 0.5000 0.0000
Al ×8 at 0.2500 0.7156 0.7500
Ge ×8 at 0.5000 0.6856 0.0507
Ge ×8 at 0.7500 0.5478 0.7500
Volume 177.7 Å³ per formula unit, formation energy −5.08 eV per formula unit

Pd2CuSn
Space group Pmmm (No. 47), 48 atoms in the conventional cell
Cell: a = 3.884 Å, b = 11.991 Å, c = 15.463 Å
Cu ×1 at 0.5000 0.0000 0.0000
Cu ×1 at 0.5000 0.0000 0.5000
Cu ×2 at 0.5000 0.0000 0.2487
Cu ×2 at 0.5000 0.6626 0.5000
Cu ×2 at 0.5000 0.5000 0.3758
Cu ×4 at 0.0000 0.6683 0.1252
Sn ×1 at 0.0000 0.5000 0.0000
Sn ×4 at 0.0000 0.8289 0.2518
Sn ×2 at 0.0000 0.8348 0.0000
Sn ×1 at 0.0000 0.5000 0.5000
Sn ×2 at 0.0000 0.8348 0.5000
Sn ×2 at 0.0000 0.5000 0.2506
Pd ×4 at 0.5000 0.6622 0.2496
Pd ×4 at 0.0000 0.6609 0.3828
Pd ×2 at 0.0000 0.0000 0.3727
Pd ×2 at 0.0000 0.0000 0.1277
Pd ×4 at 0.5000 0.8340 0.3770
Pd ×2 at 0.5000 0.6659 0.0000
Pd ×4 at 0.5000 0.8339 0.1248
Pd ×2 at 0.5000 0.5000 0.1237
Volume 60.0 Å³ per formula unit, formation energy −1.82 eV per formula unit


Crystal structures (±0.07 eV/atom)

### Ca4Pb6Si6Cl2O21
Space group P6_3/m (No. 176), 78 atoms in the conventional cell
Cell: a = 10.060 Å, c = 13.205 Å
Ca ×4 at 0.6667 0.3333 0.4937
Ca ×2 at 0.3333 0.6667 0.7500
Ca ×2 at 0.6667 0.3333 0.7500
Si ×12 at 0.5787 0.6055 0.1360
Pb ×12 at 0.2564 0.2661 0.3910
Cl ×2 at 0.0000 0.0000 0.7500
Cl ×2 at 0.0000 0.0000 0.0000
O ×6 at 0.6136 0.6887 0.2500
O ×12 at 0.3315 0.2538 0.5547
O ×12 at 0.6276 0.4786 0.1284
O ×12 at 0.8599 0.3941 0.6208
Volume 578.7 Å³ per formula unit, formation energy -2.658 eV/atom

### RbBF4
Space group Pnma (No. 62), 24 atoms in the conventional cell
Cell: a = 8.986 Å, b = 5.485 Å, c = 7.186 Å
Rb ×4 at 0.8144 0.7500 0.6597
B ×4 at 0.9383 0.7500 0.1930
F ×8 at 0.5771 0.0427 0.8057
F ×4 at 0.0780 0.7500 0.1110
F ×4 at 0.8262 0.7500 0.0591
Volume 88.6 Å³ per formula unit, formation energy -3.286 eV/atom

### Li3MnVP3O12
Space group P1 (No. 1), 80 atoms in the conventional cell
Cell: a = 8.276 Å, b = 8.724 Å, c = 14.475 Å, α = 74.95 °, β = 89.44 °, γ = 62.77 °
Li: neighbours 4 O at 1.85–2.23 Å
Mn: neighbours 6 O at 1.85–2.24 Å
V: neighbours 6 O at 1.82–2.04 Å
P: neighbours 4 O at 1.48–1.58 Å
O: neighbours 1 P at 1.48–1.58 Å, 0 to 2 Li at 1.85–2.23 Å, 0 to 1 Mn at 1.85–2.24 Å, 0 to 1 V at 1.82–2.04 Å
Volume 222.5 Å³ per formula unit, formation energy -2.554 eV/atom

### Ac3Y
Space group I4/mmm (No. 139), 8 atoms in the conventional cell
Cell: a = 5.468 Å, c = 10.905 Å
Ac ×4 at 0.5000 0.0000 0.7500
Ac ×2 at 0.0000 0.0000 0.5000
Y ×2 at 0.5000 0.5000 0.5000
Volume 163.0 Å³ per formula unit, formation energy 0.045 eV/atom
Same arrangement of atoms: Al3Ge, Pr3Sm, Ba3Tb, CuTl3